# Crystal structure (computed, from a machine-learned potential, ±3 kJ/mol per atom)

### Li2NiO2
Space group Immm (No. 71), 10 atoms in the conventional cell
Cell: a = 2.769 Å, b = 3.707 Å, c = 8.962 Å
Li ×4 at 0.0000 0.5000 0.7973
Ni ×2 at 0.5000 0.0000 0.0000
O ×4 at 0.0000 0.0000 0.8582
Volume 46.0 Å³ per formula unit, formation energy -856 kJ/mol